Mixtures of solids and their lowest-energy products at 0 K (computed, from a machine-learned potential)

Li2Te + Tb: no products of lower energy found
PtI4 + FeI2: no products of lower energy found
Cs2S + Ru: no products of lower energy found
Sb2O3 + Pb: no products of lower energy found
IrTe2 + 4 K = Ir + 2 K2Te   -6.14 ± 0.3 eV
11 NdCl3 + 5 Dy = Dy5Cl11 + 11 NdCl2   -1.86 ± 0.8 eV
Hf3N4 + PrN: no products of lower energy found
3 HgTe + 2 Nd = 3 Hg + Nd2Te3   -7.40 ± 0.3 eV
PbBr2 + PmBr3: no products of lower energy found
Cs2Te + Sn: no products of lower energy found